Crystal structures of NaMgFeS2O8 (computed, ±2 kcal/mol)

a) P1, 184.1 Å³ per formula unit, relative energy 31.0 kcal/mol; a = 5.090 Å, b = 5.092 Å, c = 8.365 Å, α = 74.8 °, β = 79.2 °, γ = 61.9 °
   Na: 5 O at 2.24–2.78 Å
   Mg: 4 O at 2.05–2.33 Å
   Fe: 6 O at 2.06–2.22 Å
   S: 4 O at 1.45–1.50 Å
   O: 1 S at 1.45–1.50 Å, 0 to 1 Fe at 2.06–2.22 Å, 0 to 1 Na at 2.24–2.78 Å, 0 to 1 Mg at 2.05–2.33 Å

b) P1, 158.9 Å³ per formula unit, relative energy 0.0 kcal/mol; a = 5.283 Å, b = 5.390 Å, c = 6.386 Å, α = 106.2 °, β = 92.3 °, γ = 112.7 °
   Na: 7 O at 2.29–2.57 Å
   Mg: 5 O at 2.02–2.29 Å
   Fe: 4 O at 2.05–2.13 Å
   S: 4 O at 1.43–1.52 Å
   O: 1 S at 1.43–1.52 Å, 0 to 1 Mg at 2.02–2.29 Å, 0 to 1 Na at 2.29–2.57 Å, 0 to 1 Fe at 2.05–2.13 Å